Relaxed crystal structure (computed, ±1.2 kcal/mol per atom)

LaAu2Zn
Space group Fm-3m (No. 225), 16 atoms in the conventional cell
Cell: a = 7.001 Å
La ×4 at 0.0000 0.0000 0.5000; neighbours 8 Au at 3.03 Å, 6 Zn at 3.50 Å, 12 La at 4.95 Å
Zn ×4 at 0.0000 0.0000 0.0000; neighbours 8 Au at 3.03 Å, 6 La at 3.50 Å
Au ×8 at 0.7500 0.2500 0.2500; neighbours 4 Zn at 3.03 Å, 4 La at 3.03 Å
Volume 85.8 Å³ per formula unit, formation energy -47 kcal/mol

---

Relaxed crystal structures

### LaZrAu2
Space group Amm2 (No. 38), 8 atoms in the conventional cell
Cell: a = 4.570 Å, b = 3.603 Å, c = 11.286 Å
La ×2 at 0.0000 0.5000 0.6008; neighbours 7 Au at 2.98–3.22 Å, 4 La at 3.60–4.57 Å, 6 Zr at 3.80–3.93 Å
Zr ×2 at 0.5000 0.0000 0.3840; neighbours 7 Au at 2.95–3.31 Å, 2 Zr at 3.60 Å, 6 La at 3.80–3.93 Å
Au ×2 at 0.5000 0.0000 0.6770; neighbours 2 Au at 2.91 Å, 3 Zr at 2.95–3.31 Å, 4 La at 3.03 Å
Au ×2 at 0.0000 0.5000 0.3368; neighbours 2 Au at 2.91 Å, 4 Zr at 2.96 Å, 3 La at 2.98–3.22 Å
Volume 92.9 Å³ per formula unit, formation energy -47 kcal/mol

### Li3Au
Space group Fm-3m (No. 225), 16 atoms in the conventional cell
Cell: a = 6.224 Å
Li ×8 at 0.2500 0.7500 0.2500; neighbours 10 Li at 2.69–3.11 Å, 4 Au at 2.69 Å
Li ×4 at 0.0000 0.0000 0.5000; neighbours 8 Li at 2.69 Å, 6 Au at 3.11 Å
Au ×4 at 0.5000 0.0000 0.5000; neighbours 14 Li at 2.69–3.11 Å
Volume 60.3 Å³ per formula unit, formation energy -29 kcal/mol

### LiAu3
Space group Pm-3m (No. 221), 4 atoms in the conventional cell
Cell: a = 3.971 Å
Li ×1 at 0.5000 0.5000 0.5000; neighbours 12 Au at 2.81 Å
Au ×3 at 0.0000 0.0000 0.5000; neighbours 4 Li at 2.81 Å, 8 Au at 2.81 Å
Volume 62.6 Å³ per formula unit, formation energy -27 kcal/mol

### LiLu2Au
Space group Fm-3m (No. 225), 16 atoms in the conventional cell
Cell: a = 6.983 Å
Li ×4 at 0.0000 0.5000 0.0000; neighbours 8 Lu at 3.02 Å
Lu ×8 at 0.7500 0.7500 0.2500; neighbours 4 Au at 3.02 Å, 4 Li at 3.02 Å, 6 Lu at 3.49 Å
Au ×4 at 0.0000 0.0000 0.0000; neighbours 8 Lu at 3.02 Å
Volume 85.1 Å³ per formula unit, formation energy -40 kcal/mol